## Crystal structure (computed, ±5 kJ/mol per atom)

### SiPb3
Space group P2_1/m (No. 11), 8 atoms in the conventional cell
Cell: a = 6.785 Å, b = 5.212 Å, c = 6.817 Å, β = 117.45 °
Si ×2 at 0.1823 0.2500 0.3488; neighbours 5 Pb at 2.89–3.20 Å
Pb ×2 at 0.8521 0.7500 0.0906; neighbours 1 Si at 2.89 Å, 7 Pb at 3.35–3.59 Å
Pb ×2 at 0.4074 0.7500 0.2366; neighbours 1 Si at 2.91 Å, 7 Pb at 3.35–3.59 Å
Pb ×2 at 0.2407 0.7500 0.6440; neighbours 3 Si at 2.89–3.20 Å, 6 Pb at 3.37–3.47 Å
Volume 107.0 Å³ per formula unit, formation energy 124 kJ/mol

---

## Crystal structures (±0.05 eV/atom)

### Zr5SnPb3
Space group P6_3/mcm (No. 193), 18 atoms in the conventional cell
Cell: a = 8.813 Å, c = 5.961 Å
Zr ×4; neighbours 8 Zr at 2.98–3.54 Å, 6 Pb at 3.11 Å
Zr ×6; neighbours 2 Sn at 2.87 Å, 5 Pb at 2.96–3.13 Å, 10 Zr at 3.54–4.24 Å
Sn ×2; neighbours 6 Zr at 2.87 Å, 2 Sn at 2.98 Å
Pb ×6; neighbours 9 Zr at 2.96–3.13 Å, 2 Pb at 3.59 Å
Volume 200.5 Å³ per formula unit, formation energy -0.527 eV/atom

### Sr2Pb3
Space group P4/mbm (No. 127), 10 atoms in the conventional cell
Cell: a = 8.262 Å, c = 4.866 Å
Sr ×4; neighbours 10 Pb at 3.35–3.91 Å, 7 Sr at 4.05–4.87 Å
Pb ×4; neighbours 3 Pb at 3.02–3.24 Å, 6 Sr at 3.35–3.51 Å
Pb ×2; neighbours 4 Pb at 3.24 Å, 8 Sr at 3.91 Å
Volume 166.1 Å³ per formula unit, formation energy -0.588 eV/atom

### Sr5Pb4
Space group Pnma (No. 62), 36 atoms in the conventional cell
Cell: a = 8.427 Å, b = 17.161 Å, c = 8.922 Å
Sr ×8; neighbours 6 Pb at 3.30–3.53 Å, 10 Sr at 3.88–4.80 Å
Sr ×8; neighbours 7 Pb at 3.45–3.98 Å, 10 Sr at 4.10–4.80 Å
Sr ×4; neighbours 6 Pb at 3.30–3.71 Å, 8 Sr at 3.88–4.19 Å
Pb ×8; neighbours 1 Pb at 3.15 Å, 8 Sr at 3.30–3.98 Å
Pb ×4; neighbours 1 Pb at 3.02 Å, 8 Sr at 3.30–3.73 Å
Pb ×4; neighbours 1 Pb at 3.02 Å, 8 Sr at 3.34–3.61 Å
Volume 322.6 Å³ per formula unit, formation energy -0.676 eV/atom

### TaPb3
Space group P6_3/mmc (No. 194), 8 atoms in the conventional cell
Cell: a = 6.390 Å, c = 5.594 Å
Ta ×2; neighbours 12 Pb at 3.20–3.32 Å
Pb ×6; neighbours 8 Pb at 3.08–3.39 Å, 4 Ta at 3.20–3.32 Å
Volume 98.9 Å³ per formula unit, formation energy 0.645 eV/atom

### TaTcPb2
Space group F-43m (No. 216), 16 atoms in the conventional cell
Cell: a = 6.846 Å
Ta ×4; neighbours 10 Pb at 2.96–3.42 Å, 4 Tc at 2.96 Å
Tc ×4; neighbours 4 Ta at 2.96 Å, 10 Pb at 2.96–3.42 Å
Pb ×4; neighbours 4 Pb at 2.96 Å, 4 Tc at 2.96 Å, 6 Ta at 3.42 Å
Pb ×4; neighbours 4 Pb at 2.96 Å, 4 Ta at 2.96 Å, 6 Tc at 3.42 Å
Volume 80.2 Å³ per formula unit, formation energy 0.659 eV/atom

### Tb3Pb
Space group I4/mmm (No. 139), 8 atoms in the conventional cell
Cell: a = 4.654 Å, c = 10.315 Å
Tb ×4; neighbours 12 Tb at 3.29–4.65 Å, 4 Pb at 3.47 Å
Tb ×2; neighbours 4 Pb at 3.29 Å, 12 Tb at 3.47–4.65 Å
Pb ×2; neighbours 12 Tb at 3.29–3.47 Å
Volume 111.7 Å³ per formula unit, formation energy -0.403 eV/atom